# G2P3O13 in P2_1/c (No. 14): G = Cr, Mo and W (calculated, ±0.03 eV/atom)

compound  a (Å)  b (Å)   c (Å)  β (°)  volume per formula unit (Å³)  G–O distance (Å)  formation energy (eV/atom)
Cr2P3O13  6.135  21.320  8.205  125.8  217.7                         1.55              −2.020
Mo2P3O13  6.344  22.186  8.472  126.6  239.5                         1.66              −2.229
W2P3O13   6.336  22.186  8.523  126.5  240.9                         1.69              −2.296

# Reactions of solids, 0 K

5 P2O5 + Gd2O3 ⟶ 2 GdP5O14
Formation energies (kcal/mol): P2O5 -363.7; Gd2O3 -439.6; GdP5O14 -1226.7.
ΔE = 2×(-1226.7) − 5×(-363.7) − 1×(-439.6) ≈ -195 ± 15 kcal/mol

CuO + Ho2O3 ⟶ CuHo2O4
Formation energies (kcal/mol): CuO -37; Ho2O3 -451; CuHo2O4 -489.
ΔE = 1×(-489) − 1×(-37) − 1×(-451) = -1 ± 3 kcal/mol

2 SbF3 + CsF ⟶ CsSb2F7
Formation energies (kcal/mol): SbF3 -223.06; CsF -132.72; CsSb2F7 -601.43.
ΔE = 1×(-601.43) − 2×(-223.06) − 1×(-132.72) ≈ -23 ± 1.7 kcal/mol

3 Rb2O + Tm2O3 ⟶ 2 Rb3TmO3
Formation energies (kcal/mol): Rb2O -77.4; Tm2O3 -454.3; Rb3TmO3 -352.7.
ΔE = 2×(-352.7) − 3×(-77.4) − 1×(-454.3) ≈ -19 ± 5 kcal/mol

WO3 + 3 BaO ⟶ Ba3WO6
Formation energies (kcal/mol): WO3 -203; BaO -132; Ba3WO6 -673.
ΔE = 1×(-673) − 1×(-203) − 3×(-132) = -74 ± 4 kcal/mol

2 Ta2O5 + CaO ⟶ CaTa4O11
Formation energies (kcal/mol): Ta2O5 -495.3; CaO -151.8; CaTa4O11 -1182.8.
ΔE = 1×(-1182.8) − 2×(-495.3) − 1×(-151.8) ≈ -40 ± 6 kcal/mol

LaF3 + CeF3 ⟶ LaCeF6
Formation energies (kcal/mol): LaF3 -412; CeF3 -409; LaCeF6 -817.
ΔE = 1×(-817) − 1×(-412) − 1×(-409) = 4 ± 1.3 kcal/mol

ThO2 + 2 CeO2 ⟶ Ce2ThO6
Formation energies (kcal/mol): ThO2 -294.9698; CeO2 -263.7218; Ce2ThO6 -819.9187.
ΔE = 1×(-819.9187) − 1×(-294.9698) − 2×(-263.7218) ≈ 2 ± 3 kcal/mol

BaF2 + HfF4 ⟶ BaHfF6
Formation energies (kcal/mol): BaF2 -290; HfF4 -464; BaHfF6 -766.
ΔE = 1×(-766) − 1×(-290) − 1×(-464) = -12 ± 1.3 kcal/mol

CuO + 2 CaO ⟶ Ca2CuO3
Formation energies (kcal/mol): CuO -37; CaO -152; Ca2CuO3 -341.
ΔE = 1×(-341) − 1×(-37) − 2×(-152) = 0 ± 2 kcal/mol

# Relaxed crystal structures (±0.03 eV per atom)

SmPO4
Space group I4_1/amd (No. 141), 24 atoms in the conventional cell
Cell: a = 7.010 Å, c = 6.120 Å
Sm ×4; neighbours 8 O at 2.37–2.43 Å
P ×4; neighbours 4 O at 1.54 Å
O ×16; neighbours 1 P at 1.54 Å, 2 Sm at 2.37–2.43 Å
Volume 75.2 Å³ per formula unit, formation energy -20.14 eV per formula unit

Sn2P2O7
Space group P2_1/c (No. 14), 44 atoms in the conventional cell
Cell: a = 7.331 Å, b = 9.310 Å, c = 9.724 Å, β = 112.00 °
Sn ×4; neighbours 5 O at 2.17–2.60 Å
Sn ×4; neighbours 5 O at 2.16–2.56 Å
P ×4; neighbours 4 O at 1.49–1.60 Å
P ×4; neighbours 4 O at 1.50–1.63 Å
O ×4; neighbours 1 P at 1.49 Å, 2 Sn at 2.56–2.60 Å
O ×4; neighbours 1 P at 1.53 Å, 2 Sn at 2.16–2.53 Å
O ×4; neighbours 1 P at 1.54 Å, 2 Sn at 2.17–2.51 Å
O ×4; neighbours 2 P at 1.60–1.63 Å
O ×4; neighbours 1 P at 1.54 Å, 2 Sn at 2.38–2.42 Å
O ×4; neighbours 1 P at 1.50 Å, 1 Sn at 2.19 Å
O ×4; neighbours 1 P at 1.50 Å, 1 Sn at 2.19 Å
Volume 153.8 Å³ per formula unit, formation energy -23.64 eV per formula unit

Zn2P2O7
Space group C2/c (No. 15), 132 atoms in the conventional cell
Cell: a = 19.567 Å, b = 8.249 Å, c = 9.088 Å, β = 100.10 °
Zn ×8 at 0.0138 0.6876 0.0381; neighbours 5 O at 1.97–2.08 Å
Zn ×8 at 0.1634 0.8179 0.1620; neighbours 6 O at 2.04–2.16 Å
Zn ×8 at 0.1836 0.1883 0.2091; neighbours 5 O at 1.94–2.08 Å
P ×8 at 0.0661 0.9797 0.8617; neighbours 4 O at 1.50–1.60 Å
P ×8 at 0.1023 0.4917 0.8191; neighbours 4 O at 1.49–1.59 Å
P ×8 at 0.2387 0.4802 0.0374; neighbours 4 O at 1.52–1.58 Å
O ×4 at 0.5000 0.4116 0.7500; neighbours 2 P at 1.60 Å
O ×8 at 0.3767 0.4932 0.7322; neighbours 1 P at 1.53 Å, 2 Zn at 2.03–2.06 Å
O ×8 at 0.4169 0.3436 0.5244; neighbours 1 P at 1.52 Å, 2 Zn at 2.02–2.11 Å
O ×8 at 0.0503 0.1381 0.9284; neighbours 1 P at 1.50 Å, 1 Zn at 1.97 Å
O ×8 at 0.1642 0.4382 0.9482; neighbours 2 P at 1.58–1.59 Å
O ×8 at 0.0404 0.5064 0.8996; neighbours 1 P at 1.53 Å, 2 Zn at 2.05–2.08 Å
O ×8 at 0.2888 0.4894 0.9276; neighbours 1 P at 1.52 Å, 2 Zn at 2.05–2.08 Å
O ×8 at 0.0938 0.3477 0.7125; neighbours 1 P at 1.52 Å, 2 Zn at 2.04 Å
O ×8 at 0.2546 0.3396 0.1454; neighbours 1 P at 1.52 Å, 2 Zn at 2.03–2.16 Å
O ×8 at 0.1191 0.6440 0.7452; neighbours 1 P at 1.49 Å, 1 Zn at 1.94 Å
O ×8 at 0.2347 0.6416 0.1168; neighbours 1 P at 1.52 Å, 2 Zn at 2.08–2.10 Å
Volume 120.3 Å³ per formula unit, formation energy −25.95 eV per formula unit

ZnP2O5
Space group P2_1/c (No. 14), 32 atoms in the conventional cell
Cell: a = 7.348 Å, b = 6.407 Å, c = 11.727 Å, β = 110.36 °
Zn ×4 at 0.1368 0.6106 0.6275; neighbours 5 O at 1.98–2.10 Å
P ×4 at 0.0603 0.6491 0.8728; neighbours 2 O at 1.51–1.54 Å
P ×4 at 0.4760 0.9979 0.6603; neighbours 2 O at 1.51 Å
O ×4 at 0.0162 0.8356 0.9415; neighbours 1 P at 1.54 Å, 2 Zn at 2.08–2.10 Å
O ×4 at 0.0054 0.7049 0.7402; neighbours 1 P at 1.51 Å, 1 Zn at 1.98 Å
O ×4 at 0.2888 0.8824 0.6399; neighbours 1 P at 1.51 Å, 1 Zn at 2.05 Å
O ×4 at 0.6256 0.9482 0.7838; neighbours 1 P at 1.52 Å, 1 Zn at 1.99 Å
O ×4 at 0.4213 0.4722 0.4661; neighbours 1 O at 1.21 Å
Volume 129.4 Å³ per formula unit, formation energy −12.06 eV per formula unit

Zn3P2O12
Space group P1 (No. 1), 68 atoms in the conventional cell
Cell: a = 5.026 Å, b = 11.008 Å, c = 16.226 Å, α = 93.78 °, β = 91.68 °, γ = 90.14 °
Zn: neighbours 4 O at 1.85–2.19 Å
P: neighbours 4 O at 1.51–1.58 Å
O: neighbours 0 to 1 P at 1.51–1.58 Å, 0 to 2 Zn at 1.85–2.19 Å, 0 to 2 O at 1.24–1.29 Å
Volume 223.9 Å³ per formula unit, formation energy −25.32 eV per formula unit

Zn3P2O12
Space group P1 (No. 1), 68 atoms in the conventional cell
Cell: a = 5.045 Å, b = 11.015 Å, c = 16.243 Å, α = 87.62 °, β = 88.24 °, γ = 89.58 °
Zn: neighbours 4 O at 1.84–2.25 Å
P: neighbours 4 O at 1.50–1.58 Å
O: neighbours 0 to 2 O at 1.24–1.29 Å, 0 to 2 Zn at 1.84–2.25 Å, 0 to 1 P at 1.50–1.58 Å
Volume 225.4 Å³ per formula unit, formation energy −25.34 eV per formula unit

Zr2P4O17
Space group C2 (No. 5), 46 atoms in the conventional cell
Cell: a = 9.244 Å, b = 5.376 Å, c = 14.199 Å, β = 107.36 °
Zr ×4 at 0.9020 0.2707 0.2655; neighbours 6 O at 2.05–2.09 Å
P ×4 at 0.6860 0.7667 0.1489; neighbours 4 O at 1.51–1.63 Å
P ×4 at 0.1219 0.7798 0.3836; neighbours 4 O at 1.51–1.59 Å
O ×4 at 0.6292 0.7611 0.0290; neighbours 1 O at 1.44 Å, 1 P at 1.63 Å
O ×4 at 0.1793 0.7338 0.4992; neighbours 1 P at 1.59 Å
O ×4 at 0.7507 0.0223 0.1800; neighbours 1 P at 1.51 Å, 1 Zr at 2.05 Å
O ×4 at 0.0525 0.5262 0.3538; neighbours 1 P at 1.51 Å, 1 Zr at 2.09 Å
O ×4 at 0.8043 0.5648 0.1724; neighbours 1 P at 1.51 Å, 1 Zr at 2.09 Å
O ×4 at 0.0075 0.9885 0.3575; neighbours 1 P at 1.51 Å, 1 Zr at 2.05 Å
O ×4 at 0.5515 0.7137 0.1850; neighbours 1 P at 1.51 Å, 1 Zr at 2.06 Å
O ×4 at 0.7554 0.3340 0.3462; neighbours 1 P at 1.51 Å, 1 Zr at 2.05 Å
O ×2 at 0.5000 0.9252 0.0000; neighbours 2 O at 1.44 Å
Volume 336.8 Å³ per formula unit, formation energy −53.86 eV per formula unit

ZrP2O7
Space group Pnnm (No. 58), 20 atoms in the conventional cell
Cell: a = 6.762 Å, b = 8.442 Å, c = 5.417 Å
Zr ×2 at 0.5000 0.5000 0.0000; neighbours 6 O at 2.05 Å
P ×4 at 0.3111 0.8932 0.0000; neighbours 4 O at 1.50–1.56 Å
O ×8 at 0.6979 0.5669 0.2689; neighbours 1 P at 1.51 Å, 1 Zr at 2.06 Å
O ×4 at 0.8811 0.7760 0.5000; neighbours 1 P at 1.50 Å, 1 Zr at 2.05 Å
O ×2 at 0.5000 0.0000 0.0000; neighbours 2 P at 1.56 Å
Volume 154.6 Å³ per formula unit, formation energy −29.38 eV per formula unit

Zr2P2O9
Space group Cmce (No. 64), 52 atoms in the conventional cell
Cell: a = 6.627 Å, b = 8.665 Å, c = 11.869 Å
Zr ×8 at 0.0000 0.7939 0.9379; neighbours 7 O at 1.93–2.28 Å
P ×8 at 0.0000 0.8932 0.6470; neighbours 4 O at 1.50–1.56 Å
O ×8 at 0.0000 0.0633 0.6229; neighbours 1 P at 1.50 Å, 1 Zr at 2.12 Å
O ×4 at 0.0000 0.5000 0.5000; neighbours 2 Zr at 1.93 Å
O ×8 at 0.0000 0.3612 0.7288; neighbours 1 P at 1.50 Å, 1 Zr at 2.06 Å
O ×16 at 0.1754 0.3095 0.9153; neighbours 1 P at 1.56 Å, 2 Zr at 2.17–2.28 Å
Volume 170.4 Å³ per formula unit, formation energy −41.35 eV per formula unit

Zr2P3O12
Space group P2_1 (No. 4), 68 atoms in the conventional cell
Cell: a = 8.892 Å, b = 9.093 Å, c = 12.443 Å, β = 90.51 °
Zr ×2 at 0.4931 0.4548 0.6375; neighbours 6 O at 2.02–2.27 Å
Zr ×2 at 0.4990 0.5460 0.1313; neighbours 6 O at 2.02–2.17 Å
Zr ×2 at 0.9874 0.9766 0.6360; neighbours 6 O at 1.98–2.26 Å
Zr ×2 at 0.0010 0.0298 0.1192; neighbours 6 O at 1.99–2.24 Å
P ×2 at 0.7210 0.2430 0.2480; neighbours 4 O at 1.50–1.57 Å
P ×2 at 0.6302 0.1136 0.6022; neighbours 4 O at 1.52–1.54 Å
P ×2 at 0.6418 0.3875 0.8984; neighbours 4 O at 1.52 Å
P ×2 at 0.2135 0.2534 0.7517; neighbours 4 O at 1.52–1.54 Å
P ×2 at 0.1525 0.3789 0.1089; neighbours 4 O at 1.52–1.54 Å
P ×2 at 0.1330 0.1148 0.4000; neighbours 4 O at 1.50–1.55 Å
O ×2 at 0.6960 0.6041 0.6224; neighbours 1 P at 1.55 Å, 1 Zr at 2.27 Å
O ×2 at 0.6841 0.6713 0.1704; neighbours 1 P at 1.52 Å, 1 Zr at 2.06 Å
O ×2 at 0.6918 0.8332 0.3331; neighbours 1 P at 1.54 Å, 1 Zr at 2.02 Å
O ×2 at 0.6786 0.9029 0.8897; neighbours 1 P at 1.52 Å, 1 Zr at 2.06 Å
O ×2 at 0.6201 0.1399 0.3071; neighbours 1 P at 1.50 Å, 1 Zr at 2.08 Å
O ×2 at 0.6068 0.2776 0.5817; neighbours 1 P at 1.53 Å, 1 Zr at 2.03 Å
O ×2 at 0.5727 0.0720 0.7125; neighbours 1 P at 1.52 Å, 1 Zr at 2.07 Å
O ×2 at 0.6380 0.3661 0.1900; neighbours 1 P at 1.52 Å, 1 Zr at 2.17 Å
O ×2 at 0.5735 0.4864 0.9834; neighbours 1 P at 1.52 Å, 1 Zr at 2.03 Å
O ×2 at 0.5506 0.0236 0.5153; neighbours 1 P at 1.53 Å, 1 Zr at 2.03 Å
O ×2 at 0.6101 0.2257 0.9236; neighbours 1 P at 1.53 Å, 1 Zr at 2.02 Å
O ×2 at 0.5754 0.4256 0.7885; neighbours 1 P at 1.52 Å, 1 Zr at 2.03 Å
O ×2 at 0.1991 0.8469 0.6689; neighbours 1 P at 1.57 Å, 1 Zr at 2.26 Å
O ×2 at 0.1881 0.9085 0.1032; neighbours 1 P at 1.52 Å, 1 Zr at 2.01 Å
O ×2 at 0.2004 0.5820 0.4043; neighbours 1 P at 1.54 Å, 1 Zr at 1.98 Å
O ×2 at 0.1687 0.6670 0.8235; neighbours 1 P at 1.50 Å, 1 Zr at 2.09 Å
O ×2 at 0.1176 0.3631 0.8122; neighbours 1 P at 1.52 Å, 1 Zr at 2.04 Å
O ×2 at 0.1143 0.2200 0.0814; neighbours 1 P at 1.52 Å, 1 Zr at 2.06 Å
O ×2 at 0.1099 0.1446 0.6933; neighbours 1 P at 1.53 Å, 1 Zr at 2.00 Å
O ×2 at 0.0868 0.4176 0.2186; neighbours 1 P at 1.53 Å, 1 Zr at 2.00 Å
O ×2 at 0.0827 0.0104 0.4856; neighbours 1 P at 1.50 Å, 1 Zr at 2.08 Å
O ×2 at 0.0824 0.2701 0.4209; neighbours 1 P at 1.51 Å, 1 Zr at 2.10 Å
O ×2 at 0.0894 0.0593 0.2873; neighbours 1 P at 1.54 Å, 1 Zr at 2.24 Å
O ×2 at 0.0808 0.4835 0.0260; neighbours 1 P at 1.54 Å, 1 Zr at 1.99 Å
Volume 251.5 Å³ per formula unit, formation energy −48.51 eV per formula unit

# Mixtures of solids and their lowest-energy products at 0 K

12 P2O5 + 40 Y = 8 Y2O3 + 15 YP + 9 YPO4
Formation energies (kcal/mol): P2O5 −363.7; Y 0.0; Y2O3 −459.8; YP −85.3; YPO4 −476.2.
ΔE = 8×(−459.8) + 15×(−85.3) + 9×(−476.2) − 12×(−363.7) − 40×(0.0) ≈ −4879 ± 18 kcal/mol

TbBr3 + Pa: no products of lower energy found

Lu2Se3 + Zr: no products of lower energy found

# XPO3 in Pnma (No. 62): X = K, Rb and Cs

compound,a (Å),b (Å),c (Å),volume per formula unit (Å³),X–O distance (Å),formation energy (eV per formula unit)
KPO3,4.416,5.784,12.341,78.8,2.72,−12.77
RbPO3,4.488,6.056,12.644,85.9,2.84,−12.78
CsPO3,4.549,6.457,13.021,95.6,3.00,−12.82